Crystal structures (calculated, ±1.2 kcal/mol per atom)

CaTi3V5O16
Space group P1 (No. 1), 25 atoms in the conventional cell
Cell: a = 5.964 Å, b = 5.988 Å, c = 9.004 Å, α = 88.63 °, β = 89.66 °, γ = 60.27 °
Ca ×1 at 0.6495 0.6679 0.6462; neighbours 7 O at 2.08–2.82 Å
Ti ×1 at 0.1573 0.6417 0.8167; neighbours 6 O at 1.85–2.05 Å
Ti ×1 at 0.6607 0.1518 0.8051; neighbours 6 O at 1.86–2.01 Å
Ti ×1 at 0.8811 0.7876 0.2822; neighbours 6 O at 1.82–2.34 Å
V ×1 at 0.3189 0.3353 0.5198; neighbours 6 O at 1.95–2.09 Å
V ×1 at 0.1533 0.1594 0.8128; neighbours 6 O at 1.96–2.07 Å
V ×1 at 0.6479 0.6402 0.0252; neighbours 6 O at 1.74–2.07 Å
V ×1 at 0.8246 0.3147 0.3065; neighbours 6 O at 1.72–2.11 Å
V ×1 at 0.3355 0.8673 0.2832; neighbours 6 O at 1.73–2.14 Å
O ×1 at 0.1779 0.6580 0.3953; neighbours 1 Ti at 1.84 Å, 2 V at 2.00–2.14 Å
O ×1 at 0.4541 0.4624 0.6733; neighbours 1 V at 1.95 Å, 2 Ti at 2.01–2.03 Å, 1 Ca at 2.08 Å
O ×1 at 0.3302 0.3320 0.9208; neighbours 2 Ti at 1.85–2.01 Å, 1 V at 2.07 Å
O ×1 at 0.9753 0.9914 0.7062; neighbours 2 Ti at 1.86–2.05 Å, 1 V at 2.04 Å
O ×1 at 0.9979 0.0044 0.1899; neighbours 1 Ti at 1.92 Å, 2 V at 1.94 Å
O ×1 at 0.6634 0.1840 0.4001; neighbours 2 V at 1.72–2.09 Å, 1 Ti at 2.34 Å
O ×1 at 0.0503 0.4669 0.6782; neighbours 1 Ti at 1.95 Å, 2 V at 2.00 Å, 1 Ca at 2.09 Å
O ×1 at 0.4539 0.0647 0.6758; neighbours 1 Ti at 1.96 Å, 2 V at 1.96–2.01 Å, 1 Ca at 2.09 Å
O ×1 at 0.8080 0.8097 0.9050; neighbours 2 Ti at 1.98 Å, 1 V at 2.00 Å, 1 Ca at 2.82 Å
O ×1 at 0.1637 0.1668 0.4009; neighbours 3 V at 1.91–2.00 Å
O ×1 at 0.5090 0.9518 0.1630; neighbours 2 V at 1.73–2.07 Å, 1 Ti at 2.20 Å
O ×1 at 0.9494 0.5180 0.1656; neighbours 1 Ti at 1.82 Å, 2 V at 2.01–2.11 Å
O ×1 at 0.6710 0.6690 0.3990; neighbours 1 Ti at 2.00 Å, 2 V at 2.03–2.05 Å, 1 Ca at 2.23 Å
O ×1 at 0.3470 0.8054 0.8948; neighbours 2 V at 1.95–1.97 Å, 1 Ti at 1.97 Å, 1 Ca at 2.74 Å
O ×1 at 0.5228 0.5255 0.1628; neighbours 3 V at 1.74–2.11 Å
O ×1 at 0.8073 0.3450 0.8991; neighbours 2 V at 1.93–1.96 Å, 1 Ti at 1.97 Å, 1 Ca at 2.80 Å
Volume 279.2 Å³ per formula unit, formation energy -1604 kcal/mol

LiSbP2O7
Space group P2_1/c (No. 14), 44 atoms in the conventional cell
Cell: a = 4.960 Å, b = 8.307 Å, c = 13.386 Å, β = 111.37 °
Li ×4 at 0.0233 0.6502 0.8782; neighbours 5 O at 1.92–2.33 Å
Sb ×4 at 0.5931 0.1941 0.3071; neighbours 4 O at 2.00–2.25 Å
P ×4 at 0.6944 0.6999 0.0137; neighbours 4 O at 1.48–1.61 Å
P ×4 at 0.9009 0.9598 0.1476; neighbours 4 O at 1.47–1.60 Å
O ×4 at 0.7671 0.6317 0.7168; neighbours 1 P at 1.53 Å, 1 Li at 2.07 Å, 1 Sb at 2.23 Å
O ×4 at 0.3438 0.3412 0.0984; neighbours 1 P at 1.48 Å, 1 Li at 1.96 Å
O ×4 at 0.4153 0.8231 0.5390; neighbours 1 P at 1.55 Å, 1 Sb at 2.08 Å, 1 Li at 2.33 Å
O ×4 at 0.2419 0.1103 0.9712; neighbours 2 P at 1.60 Å
O ×4 at 0.2231 0.9105 0.1812; neighbours 1 P at 1.55 Å, 1 Sb at 2.00 Å
O ×4 at 0.9486 0.8849 0.6004; neighbours 1 P at 1.54 Å, 1 Li at 2.22 Å, 1 Sb at 2.25 Å
O ×4 at 0.1302 0.6362 0.3515; neighbours 1 P at 1.47 Å, 1 Li at 1.92 Å
Volume 128.4 Å³ per formula unit, formation energy -586 kcal/mol

Pb4Sb
Space group R-3m (No. 166), 15 atoms in the conventional cell
Cell: a = 3.448 Å, c = 42.269 Å
Sb ×3 at 0.0000 0.0000 0.0000; neighbours 6 Pb at 3.41 Å
Pb ×6 at 0.3333 0.6667 0.0654; neighbours 3 Sb at 3.41 Å, 9 Pb at 3.45–3.50 Å
Pb ×6 at 0.6667 0.3333 0.1336; neighbours 12 Pb at 3.43–3.50 Å
Volume 145.1 Å³ per formula unit, formation energy 8 kcal/mol
Same arrangement of atoms: HgPb4